Crystal structures (calculated, machine-learned potential, ±0.05 eV per atom)

### Li3SrCo3La11O24
Space group C2/m (No. 12), 168 atoms in the conventional cell
Cell: a = 10.600 Å, b = 10.612 Å, c = 19.243 Å, β = 97.96 °
Sr ×4 at 0.1894 0.5000 0.7612; neighbours 9 O at 2.54–2.81 Å
Li ×8 at 0.3316 0.7504 0.3273; neighbours 6 O at 1.91–2.40 Å
Li ×4 at 0.5000 0.7491 0.0000; neighbours 6 O at 1.89–2.29 Å
La ×8 at 0.1060 0.7486 0.4244; neighbours 9 O at 2.33–2.71 Å
La ×8 at 0.2725 0.7496 0.0892; neighbours 9 O at 2.36–2.72 Å
La ×8 at 0.9402 0.7488 0.7590; neighbours 9 O at 2.30–2.71 Å
La ×4 at 0.3076 0.5000 0.2393; neighbours 9 O at 2.51–2.64 Å
La ×4 at 0.3535 0.5000 0.4241; neighbours 9 O at 2.52–2.68 Å
La ×4 at 0.0233 0.0000 0.0892; neighbours 9 O at 2.51–2.67 Å
La ×4 at 0.1434 0.5000 0.5792; neighbours 9 O at 2.40–2.79 Å
La ×4 at 0.4785 0.0000 0.9117; neighbours 9 O at 2.40–2.78 Å
Co ×4 at 0.2495 0.0000 0.9998; neighbours 6 O at 1.85–2.05 Å
Co ×4 at 0.0826 0.0000 0.3327; neighbours 6 O at 1.82–2.05 Å
Co ×4 at 0.0826 0.5000 0.3318; neighbours 6 O at 1.84–2.31 Å
O ×8 at 0.3742 0.1236 0.9994; neighbours 1 Co at 1.86 Å, 1 Li at 1.90 Å, 4 La at 2.51–2.54 Å
O ×4 at 0.2758 0.0000 0.1053; neighbours 1 Co at 2.01 Å, 1 Sr at 2.54 Å, 4 La at 2.65–2.67 Å
O ×8 at 0.2036 0.8775 0.3340; neighbours 1 Co at 1.82 Å, 1 Li at 1.93 Å, 3 La at 2.52–2.58 Å, 1 Sr at 2.63 Å
O ×8 at 0.3033 0.7390 0.2129; neighbours 1 Li at 2.19 Å, 4 La at 2.36–2.71 Å, 1 Sr at 2.81 Å
O ×8 at 0.5298 0.7448 0.1202; neighbours 1 Li at 2.29 Å, 5 La at 2.30–2.78 Å
O ×8 at 0.1366 0.7563 0.5465; neighbours 5 La at 2.33–2.79 Å, 1 Li at 2.40 Å
O ×8 at 0.1245 0.1219 0.9997; neighbours 1 Co at 1.85 Å, 1 Li at 1.89 Å, 4 La at 2.51–2.56 Å
O ×8 at 0.4599 0.6201 0.3335; neighbours 1 Co at 1.82 Å, 1 Li at 1.93 Å, 4 La at 2.55–2.60 Å
O ×8 at 0.2073 0.6210 0.3334; neighbours 1 Co at 1.84 Å, 1 Li at 1.92 Å, 4 La at 2.52–2.58 Å
O ×8 at 0.0386 0.6234 0.6659; neighbours 1 Co at 1.84 Å, 1 Li at 1.91 Å, 3 La at 2.50–2.57 Å, 1 Sr at 2.61 Å
O ×4 at 0.2787 0.5000 0.1077; neighbours 1 Co at 2.05 Å, 5 La at 2.51–2.70 Å
O ×4 at 0.0526 0.0000 0.2270; neighbours 1 Co at 2.01 Å, 4 La at 2.63–2.68 Å, 1 Sr at 2.71 Å
O ×4 at 0.4393 0.0000 0.7858; neighbours 1 Co at 2.24 Å, 4 La at 2.40–2.69 Å, 1 Sr at 2.76 Å
O ×4 at 0.1168 0.5000 0.4531; neighbours 1 Co at 2.31 Å, 5 La at 2.40–2.74 Å
O ×4 at 0.3916 0.5000 0.5600; neighbours 1 Co at 2.05 Å, 5 La at 2.59–2.71 Å
Volume 535.9 Å³ per formula unit, formation energy −130.59 eV per formula unit

---

### MgLa4Co
Space group F-43m (No. 216), 96 atoms in the conventional cell
Cell: a = 14.236 Å
La ×24 at 0.7500 0.5610 0.2500; neighbours 2 Mg at 3.47 Å, 2 Co at 3.62 Å, 10 La at 3.62–3.80 Å
La ×24 at 0.0000 0.0000 0.6887; neighbours 2 Co at 2.91 Å, 2 Mg at 3.67 Å, 10 La at 3.77–3.83 Å
La ×16 at 0.3450 0.6550 0.1550; neighbours 3 Co at 2.93 Å, 9 La at 3.62–3.83 Å, 3 Mg at 3.66 Å
Mg ×16 at 0.5780 0.5780 0.0780; neighbours 3 Mg at 3.14 Å, 9 La at 3.47–3.67 Å
Co ×16 at 0.8596 0.6404 0.8596; neighbours 9 La at 2.91–3.62 Å
Volume 180.3 Å³ per formula unit, formation energy −0.50 eV per formula unit

---

### Mg6LaCo
Space group Amm2 (No. 38), 16 atoms in the conventional cell
Cell: a = 4.675 Å, b = 6.155 Å, c = 12.931 Å
La ×2 at 0.0000 0.0000 0.7139; neighbours 2 Co at 3.12 Å, 14 Mg at 3.15–4.04 Å, 2 La at 4.68 Å
Mg ×4 at 0.5000 0.2477 0.5562; neighbours 1 Co at 2.83 Å, 6 Mg at 2.87–3.11 Å, 2 La at 3.46 Å
Mg ×2 at 0.5000 0.5000 0.8057; neighbours 6 Mg at 3.18–3.22 Å, 2 Co at 3.20 Å, 4 La at 4.04 Å
Mg ×4 at 0.0000 0.7529 0.9275; neighbours 7 Mg at 2.87–3.22 Å, 2 Co at 2.88 Å, 2 La at 3.15–4.02 Å
Mg ×2 at 0.0000 0.5000 0.6389; neighbours 8 Mg at 3.00–3.18 Å, 2 La at 3.23 Å
Co ×2 at 0.5000 0.0000 0.8733; neighbours 8 Mg at 2.83–3.20 Å, 2 La at 3.12 Å
Volume 186.0 Å³ per formula unit, formation energy 0.94 eV per formula unit

---

### Mg6LaCo
Space group Amm2 (No. 38), 16 atoms in the conventional cell
Cell: a = 4.908 Å, b = 5.851 Å, c = 13.069 Å
La ×2 at 0.5000 0.5000 0.1965; neighbours 2 Co at 3.09 Å, 14 Mg at 3.27–3.98 Å, 2 La at 4.91 Å
Mg ×4 at 0.5000 0.2500 0.4426; neighbours 1 Co at 2.75 Å, 6 Mg at 2.93–3.05 Å, 2 La at 3.53–3.63 Å
Mg ×4 at 0.0000 0.7572 0.0766; neighbours 6 Mg at 2.84–3.15 Å, 2 Co at 2.89 Å, 2 La at 3.28 Å
Mg ×2 at 0.0000 0.0000 0.2828; neighbours 4 Mg at 3.05–3.10 Å, 2 Co at 3.24 Å, 4 La at 3.98 Å
Mg ×2 at 0.0000 0.5000 0.3615; neighbours 8 Mg at 3.05–3.15 Å, 2 La at 3.27 Å
Co ×2 at 0.5000 0.0000 0.1205; neighbours 8 Mg at 2.75–3.24 Å, 2 La at 3.09 Å
Volume 187.6 Å³ per formula unit, formation energy 0.87 eV per formula unit

---

CoLa2MnO6 polymorphs (±1.5 kcal/mol)

A) P2_1/c, 116.9 Å³ per formula unit, relative energy 0.0 kcal/mol; a = 5.495 Å, b = 5.489 Å, c = 9.487 Å, β = 125.2 °
   La (0.744, 0.468, 0.750): 12 O at 2.41–3.23 Å
   Mn (0.500, 0.000, 0.500): 6 O at 1.90 Å
   Co (0.000, 0.500, 0.500): 6 O at 2.05 Å
   O (0.810, 0.010, 0.740): 1 Mn at 1.90 Å, 1 Co at 2.05 Å, 4 La at 2.41–3.11 Å
   O (0.267, 0.210, 0.537): 1 Mn at 1.90 Å, 1 Co at 2.05 Å, 4 La at 2.45–3.22 Å
   O (0.671, 0.227, 0.963): 1 Mn at 1.90 Å, 1 Co at 2.05 Å, 4 La at 2.45–3.23 Å

B) C2/m, 116.2 Å³ per formula unit, relative energy 0.8 kcal/mol; a = 9.466 Å, b = 5.432 Å, c = 5.539 Å, β = 125.3 °
   La (0.251, 0.000, 0.256): 12 O at 2.39–3.15 Å
   Mn (0.500, 0.500, 0.500): 6 O at 1.89 Å
   Co (0.500, 0.000, 0.000): 6 O at 2.04 Å
   O (0.541, 0.257, 0.302): 1 Mn at 1.89 Å, 1 Co at 2.04 Å, 4 La at 2.50–3.00 Å
   O (0.740, 0.500, 0.814): 1 Mn at 1.90 Å, 1 Co at 2.05 Å, 4 La at 2.39–3.15 Å